# Crystal structures of Ho6N8O33 (computed, from a machine-learned potential, ±30 kJ/mol)

1) P1, 632.6 Å³ per formula unit, relative energy 138.4 kJ/mol; a = 8.667 Å, b = 9.169 Å, c = 9.430 Å, α = 113.5 °, β = 94.9 °, γ = 108.4 °
   Ho: 7 to 9 O at 2.12–2.82 Å
   N: 3 O at 1.19–1.31 Å
   O: 0 to 3 Ho at 2.12–2.82 Å, 0 to 2 O at 1.35–1.49 Å, 0 to 1 N at 1.19–1.31 Å
2) P1, 702.2 Å³ per formula unit, relative energy 0.0 kJ/mol; a = 7.941 Å, b = 8.762 Å, c = 10.587 Å, α = 101.8 °, β = 102.5 °, γ = 91.3 °
   Ho: 8 to 10 O at 2.10–3.18 Å
   N: 3 O at 1.21–1.31 Å
   O: 0 to 2 O at 1.47–1.53 Å, 1 to 3 Ho at 2.10–3.18 Å, 0 to 1 N at 1.21–1.31 Å

---

# Crystal structures of Ho7FeI12 (±3 kcal/mol)

A) R-3, 702.5 Å³ per formula unit, energy above the lowest 0.0 kcal/mol; a = 15.188 Å, c = 10.550 Å
   Ho: 5 to 6 I at 3.02–3.29 Å
   I: 3 Ho at 3.02–3.29 Å

B) P1, 762.9 Å³ per formula unit, energy above the lowest 49.6 kcal/mol; a = 8.595 Å, b = 9.521 Å, c = 11.171 Å, α = 115.0 °, β = 101.2 °, γ = 103.1 °
   Ho: 4 to 6 I at 2.97–3.45 Å
   I: 2 to 5 Ho at 2.97–3.45 Å